Relaxed crystal structures (calculated, ±0.05 eV per atom)

### Li3Te
Space group P6_3/mmc (No. 194), 8 atoms in the conventional cell
Cell: a = 6.198 Å, c = 4.521 Å
Li ×6 at 0.3358 0.1679 0.7500
Te ×2 at 0.6667 0.3333 0.2500
Volume 75.2 Å³ per formula unit, formation energy -3.26 eV per formula unit
Same arrangement of atoms: CaCd3, Y3Tm

### Sr5Al3F19
Space group I4/m (No. 87), 108 atoms in the conventional cell
Cell: a = 13.992 Å, c = 7.112 Å
Sr ×8 at 0.7179 0.4455 0.5000
Sr ×8 at 0.9245 0.2468 0.5000
Sr ×4 at 0.0000 0.5000 0.2500
Al ×8 at 0.1788 0.6594 0.0000
Al ×4 at 0.0000 0.0000 0.2523
F ×16 at 0.7444 0.3954 0.8276
F ×16 at 0.0471 0.8819 0.2404
F ×8 at 0.8835 0.4270 0.5000
F ×2 at 0.0000 0.0000 0.0000
F ×8 at 0.1146 0.5481 0.0000
F ×16 at 0.0951 0.7014 0.1747
F ×8 at 0.7462 0.2669 0.5000
F ×2 at 0.5000 0.5000 0.0000
Volume 348.1 Å³ per formula unit, formation energy -111.12 eV per formula unit

### SrZrN2
Space group R-3m (No. 166), 12 atoms in the conventional cell
Cell: a = 3.360 Å, c = 17.675 Å
Sr ×3 at 0.0000 0.0000 0.0000
Zr ×3 at 0.3333 0.6667 0.1667
N ×6 at 0.6667 0.3333 0.0996
Volume 57.6 Å³ per formula unit, formation energy -5.90 eV per formula unit
Same arrangement of atoms: RbHoS2, KLuO2, RbTbSe2, KPrO2

### NaH3C2PN3O4
Space group P2_1/c (No. 14), 56 atoms in the conventional cell
Cell: a = 6.846 Å, b = 12.272 Å, c = 8.350 Å, β = 127.12 °
Na ×4 at 0.1604 0.5433 0.4026
P ×4 at 0.6914 0.5785 0.8930
H ×4 at 0.3497 0.9214 0.3968
H ×4 at 0.0018 0.6898 0.9387
H ×4 at 0.5022 0.3928 0.6301
C ×4 at 0.5963 0.2369 0.6151
C ×4 at 0.7732 0.7982 0.9234
N ×4 at 0.8426 0.6948 0.9234
N ×4 at 0.5367 0.1313 0.6079
N ×4 at 0.4502 0.3131 0.6155
O ×4 at 0.2294 0.7332 0.3814
O ×4 at 0.8979 0.8793 0.9546
O ×4 at 0.1611 0.0052 0.4297
O ×4 at 0.5892 0.5305 0.6924
Volume 139.8 Å³ per formula unit, formation energy -15.52 eV per formula unit

---

Relaxed crystal structures (±5 kJ/mol per atom)

### Pt2Al
Space group Pmma (No. 51), 24 atoms in the conventional cell
Cell: a = 16.238 Å, b = 3.908 Å, c = 5.427 Å
Al ×2 at 0.2500 0.0000 0.7026; neighbours 12 Pt at 2.61–2.93 Å
Al ×4 at 0.0913 0.0000 0.1870; neighbours 10 Pt at 2.58–2.80 Å, 2 Al at 2.98 Å
Al ×2 at 0.0000 0.5000 0.5000; neighbours 8 Pt at 2.50–2.71 Å, 4 Al at 2.98 Å
Pt ×4 at 0.8427 0.5000 0.5550; neighbours 5 Al at 2.57–2.84 Å, 7 Pt at 2.70–3.01 Å
Pt ×4 at 0.6676 0.5000 0.0590; neighbours 4 Al at 2.67–2.70 Å, 8 Pt at 2.68–2.84 Å
Pt ×2 at 0.7500 0.0000 0.7781; neighbours 4 Al at 2.58–2.82 Å, 8 Pt at 2.75–2.82 Å
Pt ×2 at 0.0000 0.5000 0.0000; neighbours 6 Al at 2.65–2.71 Å, 6 Pt at 2.74–2.78 Å
Pt ×4 at 0.0694 0.0000 0.6991; neighbours 6 Al at 2.50–2.93 Å, 7 Pt at 2.78–3.12 Å
Volume 43.0 Å³ per formula unit, formation energy -244 kJ/mol

### CaH2C2O5
Space group P1 (No. 1), 20 atoms in the conventional cell
Cell: a = 6.178 Å, b = 6.240 Å, c = 6.269 Å, α = 76.33 °, β = 71.86 °, γ = 71.39 °
Ca ×1 at 0.2027 0.1885 0.9844; neighbours 8 O at 2.40–2.52 Å
Ca ×1 at 0.8168 0.8094 0.0194; neighbours 8 O at 2.37–2.51 Å
H ×1 at 0.1496 0.5435 0.6095; neighbours 1 O at 0.97 Å
H ×1 at 0.5381 0.5581 0.4675; neighbours 1 O at 0.97 Å
H ×1 at 0.7080 0.6802 0.5074; neighbours 1 O at 0.97 Å
H ×1 at 0.2864 0.3298 0.4939; neighbours 1 O at 0.99 Å
C ×1 at 0.6231 0.3932 0.9798; neighbours 2 O at 1.25 Å, 1 C at 1.56 Å
C ×1 at 0.4022 0.6047 0.0019; neighbours 2 O at 1.25 Å, 1 C at 1.56 Å
C ×1 at 0.9531 0.9309 0.4640; neighbours 2 O at 1.25 Å, 1 C at 1.54 Å
C ×1 at 0.1009 0.0509 0.5294; neighbours 2 O at 1.25 Å, 1 C at 1.54 Å
O ×1 at 0.6607 0.6369 0.3926; neighbours 2 H at 0.97 Å, 1 Ca at 2.37 Å
O ×1 at 0.2961 0.4229 0.5964; neighbours 2 H at 0.97–0.99 Å, 1 Ca at 2.52 Å
O ×1 at 0.8631 0.7933 0.6209; neighbours 1 C at 1.26 Å, 1 Ca at 2.45 Å
O ×1 at 0.2168 0.1647 0.3694; neighbours 1 C at 1.25 Å, 1 Ca at 2.41 Å
O ×1 at 0.9393 0.9748 0.2630; neighbours 1 C at 1.25 Å, 2 Ca at 2.44 Å
O ×1 at 0.0930 0.0224 0.7358; neighbours 1 C at 1.25 Å, 2 Ca at 2.41–2.51 Å
O ×1 at 0.4365 0.7914 0.0043; neighbours 1 C at 1.25 Å, 2 Ca at 2.42 Å
O ×1 at 0.2093 0.5691 0.0165; neighbours 1 C at 1.25 Å, 2 Ca at 2.41–2.44 Å
O ×1 at 0.5918 0.2087 0.9650; neighbours 1 C at 1.26 Å, 2 Ca at 2.41–2.44 Å
O ×1 at 0.8125 0.4265 0.9791; neighbours 1 C at 1.25 Å, 2 Ca at 2.40–2.47 Å
Volume 107.5 Å³ per formula unit, formation energy -1720 kJ/mol

### YbErPt2
Space group Fm-3m (No. 225), 16 atoms in the conventional cell
Cell: a = 6.835 Å
Yb ×4 at 0.0000 0.5000 0.5000; neighbours 8 Pt at 2.96 Å, 6 Er at 3.42 Å
Er ×4 at 0.0000 0.5000 0.0000; neighbours 8 Pt at 2.96 Å, 6 Yb at 3.42 Å
Pt ×8 at 0.7500 0.7500 0.2500; neighbours 4 Er at 2.96 Å, 4 Yb at 2.96 Å
Volume 79.8 Å³ per formula unit, formation energy -416 kJ/mol